## Relaxed crystal structures (calculated, machine-learned potential, ±0.05 eV/atom)

### Cs2CuH12S2O14
Space group P2_1/c (No. 14), 62 atoms in the conventional cell
Cell: a = 6.132 Å, b = 11.300 Å, c = 10.772 Å, β = 100.25 °
Cs ×4 at 0.1493 0.1726 0.8417; neighbours 13 O at 3.06–3.96 Å
Cu ×2 at 0.5000 0.5000 0.0000; neighbours 4 O at 1.88–2.03 Å
H ×4 at 0.1398 0.4637 0.8833; neighbours 1 O at 0.96 Å
H ×4 at 0.2742 0.4273 0.7270; neighbours 1 O at 1.02 Å
H ×4 at 0.6924 0.5118 0.4006; neighbours 1 O at 0.97 Å
H ×4 at 0.4129 0.1839 0.1179; neighbours 1 O at 1.06 Å
H ×4 at 0.2756 0.5764 0.1760; neighbours 1 O at 0.97 Å
H ×4 at 0.1784 0.6118 0.0363; neighbours 1 O at 0.98 Å
S ×4 at 0.7335 0.3106 0.5745; neighbours 4 O at 1.45–1.55 Å
O ×4 at 0.8969 0.2171 0.5741; neighbours 1 S at 1.46 Å, 2 Cs at 3.06–3.41 Å
O ×4 at 0.6728 0.3653 0.4506; neighbours 1 S at 1.46 Å, 2 Cs at 3.24–3.36 Å
O ×4 at 0.7983 0.3965 0.6746; neighbours 1 S at 1.45 Å, 2 Cs at 3.14–3.59 Å
O ×4 at 0.2731 0.4122 0.6339; neighbours 2 H at 0.97–1.02 Å, 3 Cs at 3.25–3.96 Å
O ×4 at 0.2843 0.4407 0.8689; neighbours 1 H at 0.96 Å, 1 Cu at 1.88 Å, 1 Cs at 3.14 Å
O ×4 at 0.5226 0.2525 0.1028; neighbours 1 H at 1.06 Å, 1 S at 1.55 Å, 2 Cs at 3.42–3.83 Å
O ×4 at 0.2487 0.5469 0.0896; neighbours 2 H at 0.97 Å, 1 Cu at 2.03 Å, 1 Cs at 3.81 Å
Volume 367.3 Å³ per formula unit, formation energy -1.352 eV/atom

---

### LiNbO3
Space group P1 (No. 1), 130 atoms in the conventional cell
Cell: a = 5.127 Å, b = 5.548 Å, c = 55.294 Å, α = 88.38 °, β = 89.87 °, γ = 62.78 °
Li: neighbours 3 to 6 O at 1.84–2.48 Å
Nb: neighbours 6 O at 1.77–2.39 Å
O: neighbours 2 Nb at 1.77–2.39 Å, 1 to 3 Li at 1.84–2.48 Å
Volume 53.8 Å³ per formula unit, formation energy -2.659 eV/atom

---

### ZnFe5N4
Space group P2_1/m (No. 11), 20 atoms in the conventional cell
Cell: a = 4.757 Å, b = 5.971 Å, c = 7.360 Å, β = 96.37 °
Zn ×2 at 0.2308 0.2500 0.7848; neighbours 3 N at 2.07–2.16 Å
Fe ×4 at 0.7509 0.4739 0.9015; neighbours 3 N at 1.87–2.02 Å, 1 Fe at 2.66 Å
Fe ×4 at 0.7557 0.4803 0.5382; neighbours 4 N at 1.91–1.97 Å, 3 Fe at 2.45–2.66 Å
Fe ×2 at 0.2258 0.7500 0.7698; neighbours 4 N at 1.96–2.00 Å, 2 Fe at 2.66 Å
N ×4 at 0.4744 0.9895 0.7020; neighbours 4 Fe at 1.87–1.97 Å, 1 Zn at 2.07 Å
N ×2 at 0.9835 0.7500 0.9715; neighbours 5 Fe at 1.98–2.02 Å, 1 Zn at 2.16 Å
N ×2 at 0.9823 0.7500 0.5309; neighbours 5 Fe at 1.94–2.00 Å
Volume 103.9 Å³ per formula unit, formation energy 0.171 eV/atom

## CsCu5S3 polymorphs (±7 meV/atom)

a) P-42_1c, 164.5 Å³ per formula unit, relative energy 8 meV/atom; a = 12.977 Å, c = 7.814 Å
   Cs: 8 S at 3.43–3.62 Å
   Cu: 3 S at 2.21–2.85 Å
   S: 4 to 6 Cu at 2.21–2.85 Å, 2 to 4 Cs at 3.43–3.62 Å

b) Pmma, 165.6 Å³ per formula unit, relative energy 0 meV/atom; a = 9.585 Å, b = 3.914 Å, c = 8.828 Å
   Cs: 9 S at 3.53–3.79 Å
   Cu: 2 to 3 S at 2.21–2.37 Å
   S: 4 to 6 Cu at 2.21–2.37 Å, 1 to 4 Cs at 3.53–3.79 Å

## Cs2CuH12S2O14 polymorphs (±5 kcal/mol)

1) P2_1/c, 355.8 Å³ per formula unit, relative energy 0.0 kcal/mol; a = 6.245 Å, b = 12.631 Å, c = 9.385 Å, β = 106.0 °
   Cs: 12 O at 3.07–4.03 Å
   Cu: 6 O at 1.96–2.31 Å
   H: 1 O at 0.97 Å
   S: 4 O at 1.47–1.49 Å
   O: 0 to 1 S at 1.47–1.49 Å, 1 to 3 Cs at 3.07–4.03 Å, 0 to 2 H at 0.97 Å, 0 to 1 Cu at 1.96–2.31 Å
2) P2_1/c, 367.3 Å³ per formula unit, relative energy 47.6 kcal/mol; a = 6.132 Å, b = 11.300 Å, c = 10.772 Å, β = 100.2 °
   Cs: 13 O at 3.06–3.96 Å
   Cu: 4 O at 1.88–2.03 Å
   H: 1 O at 0.96–1.06 Å
   S: 4 O at 1.45–1.55 Å
   O: 0 to 1 S at 1.45–1.55 Å, 1 to 3 Cs at 3.06–3.96 Å, 0 to 2 H at 0.96–1.06 Å, 0 to 1 Cu at 1.88–2.03 Å